## Crystal structure (calculated, ±0.7 kcal/mol per atom)

RbCu3P3O8F6
Space group P1 (No. 1), 42 atoms in the conventional cell
Cell: a = 7.284 Å, b = 7.576 Å, c = 11.336 Å, α = 109.33 °, β = 105.30 °, γ = 90.09 °
Rb ×1; neighbours 7 O at 2.84–3.33 Å, 4 F at 3.17–3.29 Å
Rb ×1; neighbours 7 O at 2.85–3.33 Å, 4 F at 3.18–3.32 Å
Cu ×1; neighbours 3 O at 1.84–2.07 Å, 1 F at 1.87 Å
Cu ×1; neighbours 1 F at 1.87 Å, 3 O at 1.87–2.01 Å
Cu ×1; neighbours 1 F at 1.87 Å, 3 O at 1.87–2.02 Å
Cu ×1; neighbours 3 O at 1.84–2.07 Å, 1 F at 1.87 Å
Cu ×1; neighbours 2 F at 1.87 Å, 2 O at 1.92 Å
Cu ×1; neighbours 2 F at 1.87 Å, 2 O at 1.91 Å
P ×1; neighbours 2 O at 1.46 Å, 2 F at 1.55 Å
P ×1; neighbours 2 O at 1.46 Å, 2 F at 1.55 Å
P ×1; neighbours 2 O at 1.46 Å, 2 F at 1.55 Å
P ×1; neighbours 2 O at 1.46 Å, 2 F at 1.55 Å
P ×1; neighbours 4 O at 1.52–1.55 Å
P ×1; neighbours 4 O at 1.52–1.55 Å
O ×1; neighbours 1 P at 1.52 Å, 1 Cu at 1.87 Å, 1 Rb at 2.84 Å
O ×1; neighbours 1 P at 1.53 Å, 1 Cu at 1.84 Å
O ×1; neighbours 1 P at 1.53 Å, 1 Cu at 1.84 Å
O ×1; neighbours 1 P at 1.52 Å, 1 Cu at 1.87 Å, 1 Rb at 2.85 Å
O ×1; neighbours 1 P at 1.54 Å, 1 Cu at 1.93 Å, 2 Rb at 2.96–3.33 Å
O ×1; neighbours 1 P at 1.55 Å, 1 Cu at 1.96 Å, 2 Rb at 2.88–2.95 Å
O ×1; neighbours 1 P at 1.55 Å, 1 Cu at 1.96 Å, 2 Rb at 2.87–2.96 Å
O ×1; neighbours 1 P at 1.54 Å, 1 Cu at 1.93 Å, 2 Rb at 2.95–3.33 Å
O ×1; neighbours 1 P at 1.48 Å, 1 Cu at 1.92 Å
O ×1; neighbours 1 P at 1.47 Å, 1 Cu at 1.92 Å
O ×1; neighbours 1 P at 1.47 Å, 1 Cu at 1.91 Å
O ×1; neighbours 1 P at 1.48 Å, 1 Cu at 1.92 Å
O ×1; neighbours 1 P at 1.46 Å, 1 Cu at 2.07 Å, 1 Rb at 2.97 Å
O ×1; neighbours 1 P at 1.46 Å, 1 Cu at 2.01 Å, 1 Rb at 3.22 Å
O ×1; neighbours 1 P at 1.46 Å, 1 Cu at 2.02 Å, 1 Rb at 3.15 Å
O ×1; neighbours 1 P at 1.46 Å, 1 Cu at 2.07 Å, 1 Rb at 2.96 Å
F ×1; neighbours 1 P at 1.55 Å, 2 Rb at 3.18–3.20 Å
F ×1; neighbours 1 P at 1.55 Å, 2 Rb at 3.25–3.29 Å
F ×1; neighbours 1 P at 1.55 Å, 2 Rb at 3.22–3.32 Å
F ×1; neighbours 1 P at 1.55 Å, 2 Rb at 3.17–3.21 Å
F ×1; neighbours 2 Cu at 1.87 Å
F ×1; neighbours 2 Cu at 1.87 Å
F ×1; neighbours 2 Cu at 1.87 Å
F ×1; neighbours 2 Cu at 1.87 Å
F ×1; neighbours 1 P at 1.55 Å
F ×1; neighbours 1 P at 1.55 Å
F ×1; neighbours 1 P at 1.55 Å
F ×1; neighbours 1 P at 1.55 Å
Volume 283.3 Å³ per formula unit, formation energy -1055 kcal/mol